Solid-state reactions, energies at 0 K (computed, from a machine-learned potential)

SrSe + BaI2 = SrI2 + BaSe   10 ± 3 kcal/mol
3 AgI + YCl3 = 3 AgCl + YI3   46 ± 1.7 kcal/mol
2 ScI3 + La2S3 = Sc2S3 + 2 LaI3   -50 ± 7 kcal/mol
BaBr2 + CdF2 = BaF2 + CdBr2   -16 ± 1 kcal/mol
Ca3N2 + Nd2O3 = 3 CaO + 2 NdN   -72 ± 8 kcal/mol
4 NaI + ZrCl4 = 4 NaCl + ZrI4   0 ± 2 kcal/mol
6 KBr + Al2Te3 = 3 K2Te + 2 AlBr3   136 ± 12 kcal/mol
K2S + Rb2O = K2O + Rb2S   -3 ± 3 kcal/mol


3 SrSe + 2 ScCl3 ⟶ 3 SrCl2 + Sc2Se3
Formation energies (eV): SrSe -4.76; ScCl3 -9.86; SrCl2 -8.68; Sc2Se3 -9.85.
ΔE = 3×(-8.68) + 1×(-9.85) − 3×(-4.76) − 2×(-9.86) = -1.89 ± 0.4 eV

3 MgTe + Ga2S3 ⟶ 3 MgS + Ga2Te3
Formation energies (eV): MgTe -2.151; Ga2S3 -4.337; MgS -3.491; Ga2Te3 -2.044.
ΔE = 3×(-3.491) + 1×(-2.044) − 3×(-2.151) − 1×(-4.337) ≈ -1.73 ± 0.3 eV

3 Cs2S + 2 ScF3 ⟶ 6 CsF + Sc2S3
Formation energies (eV): Cs2S -3.743; ScF3 -17.129; CsF -5.755; Sc2S3 -11.074.
ΔE = 6×(-5.755) + 1×(-11.074) − 3×(-3.743) − 2×(-17.129) ≈ -0.12 ± 0.4 eV

4 GaN + 3 ZrTe2 ⟶ 2 Ga2Te3 + Zr3N4
Formation energies (eV): GaN -1.367; ZrTe2 -3.079; Ga2Te3 -2.044; Zr3N4 -11.784.
ΔE = 2×(-2.044) + 1×(-11.784) − 4×(-1.367) − 3×(-3.079) ≈ -1.17 ± 0.6 eV

4 Na3N + 3 ZrBr4 ⟶ 12 NaBr + Zr3N4
Formation energies (eV): Na3N 0.818; ZrBr4 -7.223; NaBr -3.680; Zr3N4 -11.784.
ΔE = 12×(-3.680) + 1×(-11.784) − 4×(0.818) − 3×(-7.223) ≈ -37.55 ± 1.1 eV

2 GaBr3 + Lu2Te3 ⟶ Ga2Te3 + 2 LuBr3
Formation energies (eV): GaBr3 -3.870; Lu2Te3 -7.888; Ga2Te3 -2.044; LuBr3 -7.962.
ΔE = 1×(-2.044) + 2×(-7.962) − 2×(-3.870) − 1×(-7.888) ≈ -2.34 ± 0.4 eV

MgSe + SrF2 ⟶ MgF2 + SrSe
Formation energies (eV): MgSe -3.04; SrF2 -12.77; MgF2 -11.68; SrSe -4.76.
ΔE = 1×(-11.68) + 1×(-4.76) − 1×(-3.04) − 1×(-12.77) = -0.63 ± 0.15 eV

6 AgI + Be3N2 ⟶ 2 Ag3N + 3 BeI2
Formation energies (eV): AgI -0.646; Be3N2 -6.229; Ag3N 3.303; BeI2 -2.177.
ΔE = 2×(3.303) + 3×(-2.177) − 6×(-0.646) − 1×(-6.229) ≈ 10.18 ± 0.6 eV

Li2O + 2 KCl ⟶ 2 LiCl + K2O
Formation energies (eV): Li2O -6.23; KCl -4.53; LiCl -4.25; K2O -3.63.
ΔE = 2×(-4.25) + 1×(-3.63) − 1×(-6.23) − 2×(-4.53) = 3.16 ± 0.12 eV

2 KF + BeCl2 ⟶ 2 KCl + BeF2
Formation energies (eV): KF -5.89; BeCl2 -5.19; KCl -4.53; BeF2 -10.73.
ΔE = 2×(-4.53) + 1×(-10.73) − 2×(-5.89) − 1×(-5.19) = -2.82 ± 0.05 eV


Lowest-energy products of mixtures of solids, 0 K

SrSe + Bi2Se3: no products of lower energy found
US3 + Ga2S3: no products of lower energy found
PtSe2 + Sb2Se3: no products of lower energy found
Ta2O5 + Ni: no products of lower energy found


SrSe + Ba = Sr + BaSe   -0.03 ± 0.12 eV
GdBr3 + Os: no products of lower energy found
BeSe + Sm2Se3: no products of lower energy found


SrSe + Ce: no products of lower energy found
ThI4 + PtI4: no products of lower energy found


SrSe + Be: no products of lower energy found
HgI2 + NiI2: no products of lower energy found
K2O + Pt: no products of lower energy found
Yb2O3 + Ni: no products of lower energy found
CeF4 + CrF3: no products of lower energy found
EuCl2 + Ac: no products of lower energy found
ZnI2 + Cd: no products of lower energy found
EuS + Rb2S: no products of lower energy found


SrSe + Li: no products of lower energy found
EuI2 + IrI3: no products of lower energy found
ScCl3 + BaCl2: no products of lower energy found


BaSrCaSeO6 polymorphs (±1.5 kcal/mol)

a) F-43m, 138.1 Å³ per formula unit, relative energy 36.6 kcal/mol
   Ba: 12 O at 2.91 Å
   Sr: 6 O at 2.32 Å
   Ca: 12 O at 2.91 Å
   Se: 6 O at 1.78 Å
   O: 1 Se at 1.78 Å, 1 Sr at 2.32 Å, 2 Ba at 2.91 Å, 2 Ca at 2.91 Å
b) F-43m, 130.9 Å³ per formula unit, relative energy 0.0 kcal/mol
   Ba: 12 O at 2.86 Å
   Sr: 12 O at 2.86 Å
   Ca: 6 O at 2.24 Å
   Se: 6 O at 1.79 Å
   O: 1 Se at 1.79 Å, 1 Ca at 2.24 Å, 2 Sr at 2.86 Å, 2 Ba at 2.86 Å


Solid-state reactions, energies at 0 K

SrSe + CdS ⟶ SrS + CdSe   -3 ± 3 kcal/mol
2 NaBr + MgO ⟶ Na2O + MgBr2   93 ± 2 kcal/mol
3 BeBr2 + 2 ScN ⟶ Be3N2 + 2 ScBr3   -33 ± 10 kcal/mol
Cs2S + MgSe ⟶ Cs2Se + MgS   -13 ± 3 kcal/mol
Ag2O + BaTe ⟶ Ag2Te + BaO   -35 ± 3 kcal/mol
2 Ag2S + HfO2 ⟶ 2 Ag2O + HfS2   143 ± 5 kcal/mol
6 CsCl + Al2Te3 ⟶ 3 Cs2Te + 2 AlCl3   108 ± 12 kcal/mol
Rb2O + ZnI2 ⟶ 2 RbI + ZnO   -114 ± 2 kcal/mol


SrT2Se4 (Pnma), T = Tb, Dy, Er and Lu (±0.03 eV per atom)

SrTb2Se4: a 12.465 Å; b 4.132 Å; c 14.916 Å; volume per formula unit 192.1 Å³; formation energy -15.66 eV per formula unit. SrDy2Se4: a 12.427 Å; b 4.137 Å; c 14.866 Å; volume per formula unit 191.1 Å³; formation energy -15.82 eV per formula unit. SrEr2Se4: a 12.408 Å; b 4.108 Å; c 14.772 Å; volume per formula unit 188.2 Å³; formation energy -15.89 eV per formula unit. SrLu2Se4: a 12.378 Å; b 4.044 Å; c 14.639 Å; volume per formula unit 183.2 Å³; formation energy -15.63 eV per formula unit.